# Relaxed crystal structures (computed, ±0.03 eV/atom)

Sb2P3O12
Space group R-3 (No. 148), 102 atoms in the conventional cell
Cell: a = 8.294 Å, c = 22.655 Å
Sb ×6; neighbours 6 O at 2.04–2.15 Å
Sb ×6; neighbours 6 O at 1.94 Å
P ×18; neighbours 4 O at 1.51–1.55 Å
O ×18; neighbours 1 P at 1.55 Å, 1 Sb at 1.95 Å
O ×18; neighbours 1 P at 1.55 Å, 1 Sb at 1.94 Å
O ×18; neighbours 1 P at 1.52 Å, 1 Sb at 2.04 Å
O ×18; neighbours 1 P at 1.51 Å, 1 Sb at 2.15 Å
Volume 224.9 Å³ per formula unit, formation energy -2.051 eV/atom

SbP2O7
Space group Pna2_1 (No. 33), 80 atoms in the conventional cell
Cell: a = 7.966 Å, b = 16.097 Å, c = 7.997 Å
Sb ×4; neighbours 6 O at 1.93–1.95 Å
Sb ×4; neighbours 5 O at 2.04–2.42 Å
P ×4; neighbours 4 O at 1.47–1.59 Å
P ×4; neighbours 4 O at 1.47–1.61 Å
P ×4; neighbours 4 O at 1.48–1.56 Å
P ×4; neighbours 4 O at 1.50–1.59 Å
O ×4; neighbours 1 P at 1.47 Å, 1 Sb at 2.42 Å
O ×4; neighbours 1 P at 1.54 Å, 1 Sb at 1.94 Å
O ×4; neighbours 2 P at 1.59 Å
O ×4; neighbours 1 P at 1.50 Å, 1 Sb at 2.11 Å
O ×4; neighbours 1 P at 1.54 Å, 1 Sb at 1.94 Å
O ×4; neighbours 1 P at 1.53 Å, 1 Sb at 1.93 Å
O ×4; neighbours 1 P at 1.53 Å, 1 Sb at 1.94 Å
O ×4; neighbours 1 P at 1.56 Å, 1 Sb at 1.93 Å
O ×4; neighbours 1 P at 1.47 Å
O ×4; neighbours 1 P at 1.54 Å, 1 Sb at 1.95 Å
O ×4; neighbours 2 P at 1.56–1.61 Å
O ×4; neighbours 1 P at 1.48 Å, 1 Sb at 2.24 Å
O ×4; neighbours 1 P at 1.51 Å, 1 Sb at 2.04 Å
O ×4; neighbours 1 P at 1.52 Å, 1 Sb at 2.17 Å
Volume 128.2 Å³ per formula unit, formation energy -2.166 eV/atom